Crystal structures (computed, from a machine-learned potential, ±1.2 kcal/mol per atom)

BaV2P2O14
Space group Pc (No. 7), 38 atoms in the conventional cell
Cell: a = 6.243 Å, b = 12.896 Å, c = 8.787 Å, β = 134.32 °
Ba ×2 at 0.0410 0.2518 0.4663
V ×2 at 0.7528 0.9696 0.1557
V ×2 at 0.4509 0.5296 0.6642
P ×2 at 0.9599 0.5062 0.6668
P ×2 at 0.2474 0.0015 0.6496
O ×2 at 0.7766 0.4330 0.4720
O ×2 at 0.7552 0.4232 0.1620
O ×2 at 0.0499 0.0758 0.6478
O ×2 at 0.3857 0.7458 0.5881
O ×2 at 0.3641 0.2398 0.9427
O ×2 at 0.0493 0.9300 0.4567
O ×2 at 0.1465 0.4358 0.8617
O ×2 at 0.7497 0.7562 0.1568
O ×2 at 0.5192 0.2650 0.4775
O ×2 at 0.4438 0.4057 0.6690
O ×2 at 0.7779 0.0931 0.1744
O ×2 at 0.4538 0.9356 0.8496
O ×2 at 0.4295 0.0767 0.6382
O ×2 at 0.1620 0.5775 0.6731
Volume 253.1 Å³ per formula unit, formation energy -931 kcal/mol

---

ZnFe2O4
Space group Fd-3m (No. 227), 56 atoms in the conventional cell, origin choice 2
Cell: a = 8.400 Å
Zn ×8 at 0.6250 0.1250 0.6250
Fe ×16 at 0.7500 0.7500 0.5000
O ×32 at 0.5105 0.2395 0.0105
Volume 74.1 Å³ per formula unit, formation energy -285 kcal/mol

---

LiNb2P2O10
Space group Pmm2 (No. 25), 15 atoms in the conventional cell
Cell: a = 6.374 Å, b = 6.453 Å, c = 4.791 Å
Li ×1 at 0.0000 0.5000 0.0093
Nb ×1 at 0.0000 0.0000 0.7705
Nb ×1 at 0.5000 0.5000 0.2065
P ×1 at 0.5000 0.0000 0.4934
P ×1 at 0.0000 0.5000 0.5061
O ×2 at 0.5000 0.1925 0.3185
O ×1 at 0.5000 0.5000 0.8456
O ×1 at 0.0000 0.0000 0.1275
O ×2 at 0.8148 0.5000 0.3115
O ×2 at 0.3013 0.0000 0.6844
O ×2 at 0.0000 0.6861 0.7062
Volume 197.1 Å³ per formula unit, formation energy -891 kcal/mol

---

LiMn7O7F
Space group P3m1 (No. 156), 16 atoms in the conventional cell
Cell: a = 3.413 Å, c = 20.897 Å
Li ×1 at 0.0000 0.0000 0.9649
Mn ×1 at 0.6667 0.3333 0.3461
Mn ×1 at 0.6667 0.3333 0.0955
Mn ×1 at 0.6667 0.3333 0.5994
Mn ×1 at 0.6667 0.3333 0.8517
Mn ×1 at 0.0000 0.0000 0.2200
Mn ×1 at 0.0000 0.0000 0.7260
Mn ×1 at 0.0000 0.0000 0.4727
O ×1 at 0.6667 0.3333 0.2455
O ×1 at 0.6667 0.3333 0.7508
O ×1 at 0.6667 0.3333 0.4992
O ×1 at 0.0000 0.0000 0.3725
O ×1 at 0.0000 0.0000 0.1187
O ×1 at 0.0000 0.0000 0.8766
O ×1 at 0.0000 0.0000 0.6255
F ×1 at 0.6667 0.3333 0.9957
Volume 210.8 Å³ per formula unit, formation energy -778 kcal/mol

---

LiMnH2PO5
Space group Pna2_1 (No. 33), 40 atoms in the conventional cell
Cell: a = 10.875 Å, b = 7.883 Å, c = 5.014 Å
Li ×4 at 0.8852 0.1213 0.2036
Mn ×4 at 0.8277 0.3267 0.7030
P ×4 at 0.8316 0.9080 0.7041
H ×4 at 0.9545 0.6937 0.3690
H ×4 at 0.9463 0.6920 0.0541
O ×4 at 0.0183 0.3671 0.7056
O ×4 at 0.9477 0.8041 0.6575
O ×4 at 0.8406 0.0822 0.5672
O ×4 at 0.8134 0.9347 0.0071
O ×4 at 0.7822 0.3139 0.0952
Volume 107.5 Å³ per formula unit, formation energy -484 kcal/mol

---

Al2H8Si2N2O9
Space group P2_12_12_1 (No. 19), 92 atoms in the conventional cell
Cell: a = 9.489 Å, b = 9.678 Å, c = 9.741 Å
Al ×4 at 0.1119 0.4609 0.6586
Al ×4 at 0.4458 0.2460 0.8558
Si ×4 at 0.3710 0.5592 0.8372
Si ×4 at 0.6125 0.2948 0.1339
H ×4 at 0.3340 0.9036 0.6996
H ×4 at 0.2108 0.8678 0.5833
H ×4 at 0.2241 0.7684 0.7203
H ×4 at 0.1636 0.9326 0.7402
H ×4 at 0.4936 0.9767 0.0039
H ×4 at 0.6404 0.8864 0.0118
H ×4 at 0.4943 0.8275 0.0940
H ×4 at 0.5032 0.8221 0.9220
N ×4 at 0.2323 0.8692 0.6871
N ×4 at 0.5313 0.8782 0.0081
O ×4 at 0.0428 0.2837 0.9960
O ×4 at 0.2797 0.1813 0.8918
O ×4 at 0.0481 0.0508 0.8417
O ×4 at 0.9754 0.8167 0.2063
O ×4 at 0.4553 0.4184 0.8112
O ×4 at 0.2720 0.4319 0.2471
O ×4 at 0.3241 0.5767 0.9957
O ×4 at 0.4172 0.7022 0.2307
O ×4 at 0.1939 0.8805 0.0150
Volume 223.6 Å³ per formula unit, formation energy -941 kcal/mol

Crystal structure (±0.05 eV/atom)

### Mg3Si4
Space group P1 (No. 1), 14 atoms in the conventional cell
Cell: a = 6.211 Å, b = 6.761 Å, c = 7.447 Å, α = 111.77 °, β = 98.99 °, γ = 108.02 °
Mg ×1 at 0.8218 0.5163 0.4074; neighbours 6 Si at 2.71–2.93 Å, 5 Mg at 3.07–3.51 Å
Mg ×1 at 0.3964 0.7337 0.4326; neighbours 4 Si at 2.71–2.88 Å, 6 Mg at 3.10–3.40 Å
Mg ×1 at 0.5085 0.1581 0.8722; neighbours 7 Si at 2.75–3.12 Å, 4 Mg at 3.24–3.46 Å
Mg ×1 at 0.6521 0.6330 0.7853; neighbours 5 Si at 2.67–3.02 Å, 3 Mg at 3.07–3.39 Å
Mg ×1 at 0.1127 0.0705 0.4406; neighbours 6 Si at 2.73–3.13 Å, 4 Mg at 2.99–3.51 Å
Mg ×1 at 0.0527 0.2309 0.1191; neighbours 5 Si at 2.70–2.81 Å, 4 Mg at 2.99–3.38 Å
Si ×1 at 0.9607 0.3073 0.7737; neighbours 4 Si at 2.40–2.49 Å, 3 Mg at 2.81–2.98 Å
Si ×1 at 0.2195 0.8933 0.0258; neighbours 4 Si at 2.41–2.54 Å, 3 Mg at 2.70–3.13 Å
Si ×1 at 0.9816 0.6012 0.1074; neighbours 3 Si at 2.41–2.49 Å, 6 Mg at 2.70–3.12 Å
Si ×1 at 0.5949 0.6091 0.1273; neighbours 2 Si at 2.45–2.47 Å, 4 Mg at 2.68–2.75 Å
Si ×1 at 0.0069 0.9425 0.7348; neighbours 2 Si at 2.49–2.54 Å, 5 Mg at 2.71–2.82 Å
Si ×1 at 0.5928 0.1916 0.5256; neighbours 2 Si at 2.40–2.42 Å, 5 Mg at 2.71–2.79 Å
Si ×1 at 0.2064 0.6052 0.7001; neighbours 2 Si at 2.42–2.45 Å, 3 Mg at 2.67–2.74 Å
Si ×1 at 0.6394 0.0075 0.1948; neighbours 3 Si at 2.42–2.47 Å, 4 Mg at 2.81–3.03 Å
Volume 131.4 Å³ per formula unit, formation energy 0.123 eV/atom